# Relaxed crystal structures (calculated, ±0.05 eV per atom)

CH8IN5O3
Space group P-1 (No. 2), 36 atoms in the conventional cell
Cell: a = 6.647 Å, b = 6.948 Å, c = 9.077 Å, α = 96.79 °, β = 96.95 °, γ = 116.80 °
H ×2; neighbours 1 N at 1.02 Å
H ×2; neighbours 1 N at 1.03 Å
H ×2; neighbours 1 N at 1.04 Å
H ×2; neighbours 1 N at 1.04 Å
H ×2; neighbours 1 N at 1.01 Å
H ×2; neighbours 1 N at 1.01 Å
H ×2; neighbours 1 O at 0.97 Å
H ×2; neighbours 1 O at 0.97 Å
C ×2; neighbours 3 N at 1.31–1.36 Å
I ×2
N ×2; neighbours 1 N at 1.33 Å, 1 C at 1.34 Å
N ×2; neighbours 2 O at 1.24 Å, 1 N at 1.33 Å
N ×2; neighbours 1 H at 1.02 Å, 1 C at 1.36 Å, 1 N at 1.41 Å
N ×2; neighbours 3 H at 1.03 Å, 1 N at 1.41 Å
N ×2; neighbours 2 H at 1.01 Å, 1 C at 1.31 Å
O ×2; neighbours 1 N at 1.24 Å
O ×2; neighbours 1 N at 1.25 Å
O ×2; neighbours 2 H at 0.97 Å
Volume 182.2 Å³ per formula unit, formation energy -4.95 eV per formula unit

Pr3Ga5O12
Space group Ia-3d (No. 230), 160 atoms in the conventional cell
Cell: a = 12.494 Å
Pr ×24; neighbours 8 O at 2.41–2.52 Å
Ga ×24; neighbours 4 O at 1.85 Å
Ga ×16; neighbours 6 O at 2.00 Å
O ×96; neighbours 2 Ga at 1.85–2.00 Å, 2 Pr at 2.41–2.52 Å
Volume 243.8 Å³ per formula unit, formation energy -57.92 eV per formula unit
Same arrangement of atoms: Tb3Ga5O12, Lu3Al5O12, Tb3Al5O12, Lu3Ga5O12

ZnP4
Space group P4_12_12 (No. 92), 20 atoms in the conventional cell
Cell: a = 4.994 Å, c = 14.489 Å
Zn ×4; neighbours 6 P at 2.52–2.76 Å
P ×8; neighbours 3 P at 2.18–2.23 Å, 1 Zn at 2.76 Å
P ×8; neighbours 2 P at 2.18 Å, 2 Zn at 2.52 Å
Volume 90.4 Å³ per formula unit, formation energy -0.78 eV per formula unit
Same arrangement of atoms: MgAs4

Na6Fe2B4SO16
Space group C2/c (No. 15), 116 atoms in the conventional cell
Cell: a = 13.756 Å, b = 13.752 Å, c = 9.562 Å, β = 134.03 °
Na ×8; neighbours 6 O at 2.31–2.53 Å
Na ×8; neighbours 6 O at 2.31–2.56 Å
Na ×4; neighbours 6 O at 2.31–2.48 Å
Na ×4; neighbours 6 O at 2.34–2.48 Å
Fe ×4; neighbours 6 O at 1.84–1.87 Å
Fe ×4; neighbours 6 O at 1.99–2.04 Å
B ×8; neighbours 3 O at 1.35–1.42 Å
B ×8; neighbours 3 O at 1.34–1.39 Å
S ×4; neighbours 4 O at 1.47 Å
O ×8; neighbours 1 S at 1.47 Å, 3 Na at 2.45–2.50 Å
O ×8; neighbours 1 S at 1.48 Å, 3 Na at 2.42–2.46 Å
O ×8; neighbours 1 B at 1.42 Å, 1 Fe at 1.84 Å, 2 Na at 2.36–2.48 Å
O ×8; neighbours 1 B at 1.35 Å, 1 Fe at 2.00 Å, 2 Na at 2.31–2.36 Å
O ×8; neighbours 1 B at 1.39 Å, 1 Fe at 1.87 Å, 2 Na at 2.34–2.53 Å
O ×8; neighbours 1 B at 1.35 Å, 1 Fe at 1.99 Å, 2 Na at 2.34 Å
O ×8; neighbours 1 B at 1.39 Å, 1 Fe at 1.87 Å, 2 Na at 2.31–2.56 Å
O ×8; neighbours 1 B at 1.34 Å, 1 Fe at 2.04 Å, 2 Na at 2.31–2.42 Å
Volume 325.1 Å³ per formula unit, formation energy -61.71 eV per formula unit